## Relaxed crystal structures (computed, machine-learned potential, ±0.7 kcal/mol per atom)

### Mg2Fe9O13
Space group Cm (No. 8), 48 atoms in the conventional cell
Cell: a = 9.896 Å, b = 2.883 Å, c = 16.809 Å, β = 98.78 °
Mg ×2 at 0.2029 0.0000 0.2257; neighbours 6 O at 2.06–2.27 Å
Mg ×2 at 0.2970 0.5000 0.7711; neighbours 6 O at 2.06–2.22 Å
Fe ×2 at 0.4998 0.0000 0.5008; neighbours 6 O at 2.04–2.06 Å
Fe ×2 at 0.1454 0.5000 0.0436; neighbours 6 O at 1.95–2.10 Å
Fe ×2 at 0.3556 0.0000 0.9568; neighbours 6 O at 2.00–2.14 Å
Fe ×2 at 0.2452 0.5000 0.4156; neighbours 6 O at 2.00–2.15 Å
Fe ×2 at 0.2533 0.0000 0.5844; neighbours 6 O at 1.99–2.15 Å
Fe ×2 at 0.4306 0.5000 0.1292; neighbours 6 O at 1.97–2.38 Å
Fe ×2 at 0.0719 0.0000 0.8718; neighbours 6 O at 1.93–2.37 Å
Fe ×2 at 0.4796 0.5000 0.3259; neighbours 5 O at 1.89–2.04 Å
Fe ×2 at 0.0188 0.0000 0.6748; neighbours 5 O at 1.93–2.06 Å
O ×2 at 0.0072 0.0000 0.0020; neighbours 6 Fe at 2.04–2.38 Å
O ×2 at 0.3525 0.5000 0.2300; neighbours 2 Fe at 1.89–1.97 Å, 2 Mg at 2.06 Å
O ×2 at 0.1483 0.0000 0.7728; neighbours 2 Fe at 1.93 Å, 2 Mg at 2.06 Å
O ×2 at 0.2912 0.0000 0.0687; neighbours 5 Fe at 2.04–2.14 Å
O ×2 at 0.1973 0.5000 0.9269; neighbours 5 Fe at 2.03–2.13 Å
O ×2 at 0.0862 0.5000 0.1488; neighbours 3 Fe at 1.95–2.10 Å, 2 Mg at 2.15 Å
O ×2 at 0.4238 0.0000 0.8509; neighbours 3 Fe at 2.00–2.05 Å, 2 Mg at 2.22 Å
O ×2 at 0.1190 0.5000 0.3108; neighbours 3 Fe at 2.00–2.04 Å, 2 Mg at 2.27 Å
O ×2 at 0.3763 0.0000 0.6898; neighbours 3 Fe at 1.99–2.06 Å, 2 Mg at 2.21 Å
O ×2 at 0.3907 0.0000 0.3863; neighbours 5 Fe at 2.04–2.15 Å
O ×2 at 0.1094 0.5000 0.6137; neighbours 5 Fe at 2.04–2.14 Å
O ×2 at 0.1265 0.0000 0.4689; neighbours 5 Fe at 2.04–2.15 Å
O ×2 at 0.3711 0.5000 0.5306; neighbours 5 Fe at 2.04–2.14 Å
Volume 237.0 Å³ per formula unit, formation energy -986 kcal/mol

### V6O5F19
Space group Cm (No. 8), 60 atoms in the conventional cell
Cell: a = 5.726 Å, b = 23.459 Å, c = 5.724 Å, β = 97.27 °
V ×4 at 0.1130 0.8325 0.0533; neighbours 2 O at 1.56–2.73 Å, 4 F at 1.74–1.92 Å
V ×4 at 0.1134 0.6674 0.5537; neighbours 2 O at 1.56–2.73 Å, 4 F at 1.74–1.92 Å
V ×2 at 0.2317 0.5000 0.9348; neighbours 1 O at 1.57 Å, 4 F at 1.74–1.90 Å
V ×2 at 0.7156 0.5000 0.4510; neighbours 5 F at 1.72–1.91 Å, 1 O at 2.59 Å
O ×2 at 0.4144 0.5000 0.7522; neighbours 2 V at 1.57–2.59 Å
O ×4 at 0.9321 0.6673 0.7362; neighbours 2 V at 1.56–2.73 Å
O ×4 at 0.9306 0.8326 0.2347; neighbours 2 V at 1.56–2.73 Å
F ×4 at 0.9013 0.8331 0.7654; neighbours 2 V at 1.92 Å
F ×2 at 0.4459 0.5000 0.2162; neighbours 2 V at 1.90–1.91 Å
F ×4 at 0.1709 0.7616 0.9934; neighbours 1 V at 1.74 Å
F ×4 at 0.1689 0.5966 0.4929; neighbours 1 V at 1.74 Å
F ×4 at 0.1748 0.4289 0.9924; neighbours 1 V at 1.74 Å
F ×4 at 0.1731 0.7384 0.4956; neighbours 1 V at 1.74 Å
F ×2 at 0.9505 0.5000 0.7206; neighbours 2 V at 1.90–1.91 Å
F ×4 at 0.8988 0.6680 0.2678; neighbours 2 V at 1.92 Å
F ×2 at 0.9191 0.5000 0.2473; neighbours 1 V at 1.75 Å
F ×4 at 0.6735 0.5966 0.9980; neighbours 1 V at 1.74 Å
F ×4 at 0.6610 0.4296 0.5053; neighbours 1 V at 1.72 Å
Volume 381.4 Å³ per formula unit, formation energy -1849 kcal/mol